## Crystal structure (calculated, ±5 kJ/mol per atom)

CoH20N6ICl2O4
Space group P2_1/c (No. 14), 136 atoms in the conventional cell
Cell: a = 6.891 Å, b = 13.648 Å, c = 14.459 Å, β = 113.17 °
Co ×2 at 0.0000 0.5000 0.5000; neighbours 6 N at 1.96 Å
Co ×2 at 0.0000 0.5000 0.0000; neighbours 6 N at 1.95 Å
H ×4 at 0.9294 0.3235 0.9610; neighbours 1 N at 1.02 Å
H ×4 at 0.9655 0.3343 0.0803; neighbours 1 N at 1.02 Å
H ×4 at 0.1660 0.3347 0.0462; neighbours 1 N at 1.02 Å
H ×4 at 0.6332 0.4263 0.9347; neighbours 1 N at 1.02 Å
H ×4 at 0.6606 0.4857 0.8419; neighbours 1 N at 1.02 Å
H ×4 at 0.6111 0.5453 0.9277; neighbours 1 N at 1.02 Å
H ×4 at 0.2578 0.6193 0.4750; neighbours 1 N at 1.02 Å
H ×4 at 0.3734 0.5599 0.5813; neighbours 1 N at 1.02 Å
H ×4 at 0.2173 0.6521 0.5756; neighbours 1 N at 1.02 Å
H ×4 at 0.8576 0.4749 0.1378; neighbours 1 N at 1.03 Å
H ×4 at 0.8492 0.4998 0.3116; neighbours 1 N at 1.03 Å
H ×4 at 0.2152 0.4447 0.4047; neighbours 1 N at 1.02 Å
H ×4 at 0.8304 0.5893 0.0997; neighbours 1 N at 1.02 Å
H ×4 at 0.0773 0.3500 0.4148; neighbours 1 N at 1.02 Å
H ×4 at 0.7256 0.5819 0.3480; neighbours 1 N at 1.02 Å
H ×4 at 0.2947 0.3828 0.5090; neighbours 1 N at 1.02 Å
H ×4 at 0.9589 0.6092 0.3493; neighbours 1 N at 1.02 Å
H ×4 at 0.0602 0.5487 0.1779; neighbours 1 N at 1.02 Å
H ×4 at 0.4095 0.2523 0.3326; neighbours 1 O at 0.97 Å
H ×4 at 0.2123 0.2679 0.2366; neighbours 1 O at 0.98 Å
I ×4 at 0.7269 0.2724 0.2131; neighbours 3 O at 1.80 Å
N ×4 at 0.1626 0.4094 0.4529; neighbours 3 H at 1.02 Å, 1 Co at 1.96 Å
N ×4 at 0.8729 0.5546 0.3637; neighbours 3 H at 1.02 Å, 1 Co at 1.96 Å
N ×4 at 0.2355 0.5930 0.5361; neighbours 3 H at 1.02 Å, 1 Co at 1.96 Å
N ×4 at 0.9300 0.5305 0.1156; neighbours 3 H at 1.02 Å, 1 Co at 1.96 Å
N ×4 at 0.6962 0.4881 0.9175; neighbours 3 H at 1.02 Å, 1 Co at 1.97 Å
N ×4 at 0.0155 0.3594 0.0266; neighbours 3 H at 1.02 Å, 1 Co at 1.95 Å
Cl ×4 at 0.3664 0.5486 0.3286
Cl ×4 at 0.4569 0.3056 0.9848
O ×4 at 0.9374 0.2417 0.1731; neighbours 1 I at 1.81 Å
O ×4 at 0.8583 0.2506 0.3468; neighbours 1 I at 1.81 Å
O ×4 at 0.7426 0.4041 0.2136; neighbours 1 I at 1.80 Å
O ×4 at 0.3656 0.2739 0.2635; neighbours 2 H at 0.97 Å
Volume 312.5 Å³ per formula unit, formation energy -1854 kJ/mol

## Crystal structures

### LiPtIn2
Space group Fm-3m (No. 225), 16 atoms in the conventional cell
Cell: a = 6.456 Å
Li ×4 at 0.0000 0.5000 0.5000; neighbours 8 In at 2.80 Å, 6 Pt at 3.23 Å
In ×8 at 0.2500 0.7500 0.7500; neighbours 4 Pt at 2.80 Å, 4 Li at 2.80 Å, 6 In at 3.23 Å
Pt ×4 at 0.5000 0.0000 0.0000; neighbours 8 In at 2.80 Å, 6 Li at 3.23 Å
Volume 67.3 Å³ per formula unit, formation energy -217 kJ/mol
Same arrangement of atoms: NbMo2Tc, CuAu2Zn, MnIr2Zn, Ta2CrFe

### Er2Mn3Ga
Space group R-3m (No. 166), 18 atoms in the conventional cell
Cell: a = 5.415 Å, c = 13.215 Å
Er ×6 at 0.6667 0.3333 0.7093; neighbours 9 Mn at 3.17 Å, 3 Ga at 3.18 Å, 4 Er at 3.28–3.32 Å
Mn ×9 at 0.0000 0.5000 0.5000; neighbours 2 Ga at 2.70 Å, 4 Mn at 2.71 Å, 6 Er at 3.17 Å
Ga ×3 at 0.0000 0.0000 0.0000; neighbours 6 Mn at 2.70 Å, 6 Er at 3.18 Å
Volume 111.9 Å³ per formula unit, formation energy -141 kJ/mol
Same arrangement of atoms: Mg2CuSi3, Dy2CoAl3, Dy2FeCo3, Ce2Ru3Co